## Relaxed crystal structures (computed, machine-learned potential, ±6 kJ/mol per atom)

### Tm3Au3Sb4
Space group I-43d (No. 220), 40 atoms in the conventional cell
Cell: a = 9.725 Å
Tm ×12 at 0.0000 0.2500 0.3750; neighbours 4 Au at 2.98 Å, 8 Sb at 3.31–3.42 Å, 8 Tm at 4.55 Å
Sb ×16 at 0.3383 0.6617 0.1617; neighbours 3 Au at 2.74 Å, 6 Tm at 3.31–3.42 Å
Au ×12 at 0.5000 0.7500 0.3750; neighbours 4 Sb at 2.74 Å, 4 Tm at 2.98 Å
Volume 230.0 Å³ per formula unit, formation energy -845 kJ/mol

### UAuSb2
Space group P4/nmm (No. 129), 8 atoms in the conventional cell, origin choice 2
Cell: a = 4.345 Å, c = 9.919 Å
U ×2 at 0.7500 0.7500 0.2423; neighbours 8 Sb at 3.15–3.24 Å, 4 Au at 3.35 Å, 4 U at 4.34 Å
Sb ×2 at 0.7500 0.7500 0.6878; neighbours 4 Au at 2.86 Å, 4 U at 3.15 Å
Sb ×2 at 0.2500 0.7500 0.0000; neighbours 4 Sb at 3.07 Å, 4 U at 3.24 Å
Au ×2 at 0.2500 0.7500 0.5000; neighbours 4 Sb at 2.86 Å, 4 Au at 3.07 Å, 4 U at 3.35 Å
Volume 93.6 Å³ per formula unit, formation energy -195 kJ/mol

### YAu2Sb
Space group P4/mmm (No. 123), 4 atoms in the conventional cell
Cell: a = 4.305 Å, c = 4.499 Å
Y ×1 at 0.0000 0.0000 0.0000; neighbours 4 Sb at 3.04 Å, 8 Au at 3.11 Å, 6 Y at 4.30–4.50 Å
Sb ×1 at 0.5000 0.5000 0.0000; neighbours 4 Y at 3.04 Å, 8 Au at 3.11 Å
Au ×2 at 0.5000 0.0000 0.5000; neighbours 4 Au at 3.04 Å, 4 Sb at 3.11 Å, 4 Y at 3.11 Å
Volume 83.4 Å³ per formula unit, formation energy -232 kJ/mol

### Y3Au3Sb4
Space group I-43d (No. 220), 40 atoms in the conventional cell
Cell: a = 9.782 Å
Y ×12 at 0.0000 0.2500 0.3750; neighbours 4 Au at 2.99 Å, 8 Sb at 3.34–3.43 Å, 8 Y at 4.57 Å
Sb ×16 at 0.4126 0.9126 0.5874; neighbours 3 Au at 2.75 Å, 6 Y at 3.34–3.43 Å
Au ×12 at 0.5000 0.2500 0.1250; neighbours 4 Sb at 2.75 Å, 4 Y at 2.99 Å
Volume 234.0 Å³ per formula unit, formation energy -899 kJ/mol

### ScAu3
Space group P6_3/mmc (No. 194), 8 atoms in the conventional cell
Cell: a = 5.827 Å, c = 4.732 Å
Sc ×2 at 0.3333 0.6667 0.7500; neighbours 12 Au at 2.90 Å, 6 Sc at 4.11 Å
Au ×6 at 0.1665 0.3329 0.2500; neighbours 8 Au at 2.90–2.92 Å, 4 Sc at 2.90 Å
Volume 69.6 Å³ per formula unit, formation energy -221 kJ/mol

### Sc2Au
Space group Pnma (No. 62), 12 atoms in the conventional cell
Cell: a = 6.481 Å, b = 4.636 Å, c = 8.329 Å
Sc ×4 at 0.1554 0.7500 0.5757; neighbours 5 Au at 2.69–3.80 Å, 8 Sc at 3.21–3.36 Å
Sc ×4 at 0.0184 0.7500 0.1871; neighbours 5 Au at 2.80–3.31 Å, 10 Sc at 3.21–3.89 Å
Au ×4 at 0.2409 0.7500 0.8992; neighbours 10 Sc at 2.69–3.80 Å
Volume 62.6 Å³ per formula unit, formation energy -190 kJ/mol